Relaxed crystal structure (calculated, ±0.03 eV per atom)

### GeCl4
Space group P2_1/c (No. 14), 20 atoms in the conventional cell
Cell: a = 9.513 Å, b = 6.323 Å, c = 9.568 Å, β = 102.62 °
Ge ×4 at 0.7482 0.9229 0.8633
Cl ×4 at 0.8090 0.6088 0.9199
Cl ×4 at 0.6953 0.4208 0.5391
Cl ×4 at 0.5688 0.5735 0.1896
Cl ×4 at 0.9212 0.4197 0.3036
Volume 140.4 Å³ per formula unit, formation energy -5.67 eV per formula unit

---

Relaxed crystal structure (±0.7 kcal/mol per atom)

Ge3Cl8
Space group F-43c (No. 219), 176 atoms in the conventional cell
Cell: a = 17.189 Å
Ge ×32 at 0.5811 0.5811 0.5811
Ge ×8 at 0.5000 0.5000 0.5000
Ge ×8 at 0.2500 0.2500 0.2500
Cl ×96 at 0.3804 0.3200 0.5182
Cl ×32 at 0.1794 0.1794 0.8206
Volume 317.4 Å³ per formula unit, formation energy -257 kcal/mol